Crystal structures of KMg14Y (computed, machine-learned potential, ±2 kcal/mol)

a) P-6m2, 401.8 Å³ per formula unit, relative energy 0.0 kcal/mol; a = 6.663 Å, c = 10.451 Å
   K: 12 Mg at 3.33 Å
   Y: 12 Mg at 3.22–3.33 Å
   Mg: 10 to 12 Mg at 3.16–3.43 Å, 0 to 2 Y at 3.22–3.33 Å, 0 to 2 K at 3.33 Å
b) Amm2, 400.9 Å³ per formula unit, relative energy 11.1 kcal/mol; a = 10.528 Å, b = 6.648 Å, c = 11.456 Å
   K: 10 Mg at 3.31–3.40 Å, 2 Y at 3.33 Å
   Y: 10 Mg at 3.24–3.39 Å, 2 K at 3.33 Å
   Mg: 8 to 12 Mg at 3.14–3.45 Å, 0 to 2 Y at 3.24–3.39 Å, 0 to 2 K at 3.31–3.40 Å

Crystal structures of K3YF6 (±7 meV/atom)

1) P2_1/c, 182.3 Å³ per formula unit, energy above the lowest 0 meV/atom
   K: 8 F at 2.62–3.44 Å
   K: 6 F at 2.55–2.64 Å
   Y: 6 F at 2.16 Å
   F: 1 Y at 2.17 Å, 3 K at 2.62–2.66 Å
   F: 1 Y at 2.17 Å, 4 K at 2.63–3.44 Å
   F: 1 Y at 2.16 Å, 4 K at 2.55–3.08 Å

2) Fm-3m, 196.1 Å³ per formula unit, energy above the lowest 86 meV/atom
   K: 12 F at 3.26 Å
   K: 6 F at 2.47 Å
   Y: 6 F at 2.14 Å
   F: 1 Y at 2.14 Å, 5 K at 2.47–3.26 Å

Isostructural K2LiYR6, R = F, Cl and Br, Fm-3m (No. 225) (±3 kJ/mol per atom)

compound  a (Å)   volume per formula unit (Å³)  R–Li distance (Å)  formation energy from the elements (kJ/mol)
K2LiYF6   8.345   145.3                         2.03               -3475
K2LiYCl6  10.169  262.9                         2.49               -2320
K2LiYBr6  10.783  313.5                         2.65               -1937

Crystal structures of KMg14YO16 (±7 meV/atom)

a) P4/mmm, 323.0 Å³ per formula unit, energy above the lowest 0 meV/atom; a = 8.598 Å, c = 4.369 Å
   K: 6 O at 2.18–2.36 Å
   Y: 6 O at 2.18 Å
   Mg: 6 O at 1.94–2.27 Å
   O: 4 to 6 Mg at 1.94–2.27 Å, 0 to 2 Y at 2.18 Å, 0 to 2 K at 2.18–2.36 Å

b) Pmmm, 325.3 Å³ per formula unit, energy above the lowest 13 meV/atom; a = 4.358 Å, b = 8.553 Å, c = 8.727 Å
   K: 6 O at 2.18–2.36 Å
   Y: 6 O at 2.09–2.24 Å
   Mg: 6 O at 1.92–2.31 Å
   O: 4 to 6 Mg at 1.92–2.31 Å, 0 to 2 Y at 2.09–2.24 Å, 0 to 2 K at 2.18–2.36 Å

Crystal structures of KYF4 (±4 kJ/mol)

A) P3_1, 95.0 Å³ per formula unit, relative energy 0.0 kJ/mol; a = 13.975 Å, c = 10.112 Å
   K: 8 F at 2.51–3.05 Å
   Y: 7 F at 2.15–2.28 Å
   F: 1 to 2 Y at 2.15–2.28 Å, 1 to 3 K at 2.51–3.05 Å

B) P3_2, 95.0 Å³ per formula unit, relative energy 0.0 kJ/mol; a = 13.975 Å, c = 10.112 Å
   K: 8 F at 2.51–3.05 Å
   Y: 7 F at 2.15–2.28 Å
   F: 1 to 2 Y at 2.15–2.28 Å, 1 to 3 K at 2.51–3.05 Å

Crystal structures of K5YO4 (±1.5 kcal/mol)

A) Pbca, 211.8 Å³ per formula unit, relative energy 2.6 kcal/mol; a = 6.837 Å, b = 20.839 Å, c = 11.894 Å
   K: 4 to 6 O at 2.55–3.34 Å
   Y: 4 O at 2.12–2.15 Å
   O: 1 Y at 2.12–2.15 Å, 5 to 6 K at 2.55–3.34 Å
B) Pbca, 216.4 Å³ per formula unit, relative energy 0.0 kcal/mol; a = 11.738 Å, b = 12.240 Å, c = 12.051 Å
   K: 4 O at 2.65–2.93 Å
   Y: 4 O at 2.15–2.17 Å
   O: 1 Y at 2.15–2.17 Å, 5 K at 2.65–2.93 Å